Crystal structures (calculated, ±5 kJ/mol per atom)

### Cs3Hf2P5S18
Space group Cc (No. 9), 112 atoms in the conventional cell
Cell: a = 9.281 Å, b = 9.820 Å, c = 33.891 Å, β = 94.38 °
Cs ×4 at 0.1999 0.3590 0.7456
Cs ×4 at 0.1143 0.3949 0.9313
Cs ×4 at 0.6211 0.6000 0.1359
Hf ×4 at 0.0592 0.9151 0.8454
Hf ×4 at 0.1697 0.7945 0.0364
P ×4 at 0.0945 0.7547 0.7613
P ×4 at 0.8825 0.1925 0.8259
P ×4 at 0.0867 0.8534 0.9414
P ×4 at 0.9628 0.4670 0.0555
P ×4 at 0.0309 0.7225 0.1208
S ×4 at 0.0182 0.6779 0.7105
S ×4 at 0.5884 0.4580 0.7702
S ×4 at 0.0055 0.6833 0.8102
S ×4 at 0.8213 0.2044 0.7647
S ×4 at 0.1003 0.1823 0.8315
S ×4 at 0.3030 0.5126 0.8449
S ×4 at 0.8283 0.3589 0.8565
S ×4 at 0.9764 0.7433 0.8976
S ×4 at 0.6347 0.5281 0.9129
S ×4 at 0.7637 0.2547 0.9659
S ×4 at 0.9654 0.8873 0.9879
S ×4 at 0.9589 0.2632 0.0488
S ×4 at 0.7647 0.5390 0.0360
S ×4 at 0.1296 0.5374 0.0263
S ×4 at 0.9906 0.5074 0.1171
S ×4 at 0.9342 0.8185 0.0728
S ×4 at 0.2421 0.7466 0.1115
S ×4 at 0.9611 0.7759 0.1718
Volume 770.0 Å³ per formula unit, formation energy -2545 kJ/mol

---

### Sm4Ge3S12
Space group R3c (No. 161), 114 atoms in the conventional cell
Cell: a = 19.073 Å, c = 7.838 Å
Sm ×6 at 0.3333 0.6667 0.1652
Sm ×18 at 0.8938 0.3279 0.0410
Ge ×18 at 0.6544 0.1337 0.9907
S ×18 at 0.8919 0.1805 0.9911
S ×18 at 0.2702 0.5436 0.4156
S ×18 at 0.7550 0.2207 0.8305
S ×18 at 0.9958 0.2714 0.3593
Volume 411.5 Å³ per formula unit, formation energy -2719 kJ/mol
Same arrangement of atoms: Pr4Si3S12, Gd4Si3S12, Sm4Si3S12, Nd4Ge3S12

---

### Li4Cu2C4SO16
Space group Fddd (No. 70), 216 atoms in the conventional cell, origin choice 2
Cell: a = 12.518 Å, b = 12.830 Å, c = 13.722 Å
Li ×16 at 0.1694 0.8750 0.3750
Li ×16 at 0.3750 0.6710 0.3750
Cu ×16 at 0.7500 0.0000 0.2500
C ×32 at 0.4730 0.4708 0.2905
S ×8 at 0.8750 0.8750 0.8750
O ×32 at 0.3995 0.5402 0.2807
O ×32 at 0.0374 0.9747 0.3622
O ×32 at 0.2308 0.6500 0.2746
O ×32 at 0.3051 0.9435 0.3167
Volume 275.5 Å³ per formula unit, formation energy -3907 kJ/mol

---

### Ba4Zn4Pb2B14O31
Space group Cc (No. 9), 220 atoms in the conventional cell
Cell: a = 7.009 Å, b = 12.162 Å, c = 31.453 Å, β = 92.07 °
Ba ×4 at 0.5936 0.9311 0.6248
Ba ×4 at 0.7999 0.5911 0.2503
Ba ×4 at 0.8301 0.9564 0.3280
Ba ×4 at 0.0668 0.8023 0.5488
Zn ×4 at 0.5433 0.9654 0.5148
Zn ×4 at 0.0949 0.7506 0.6628
Zn ×4 at 0.7986 0.9119 0.2118
Zn ×4 at 0.8484 0.6197 0.3598
B ×4 at 0.6187 0.7460 0.5376
B ×4 at 0.2346 0.6466 0.2312
B ×4 at 0.3906 0.6118 0.6181
B ×4 at 0.7273 0.6797 0.6316
B ×4 at 0.6933 0.5513 0.5411
B ×4 at 0.1993 0.7079 0.3322
B ×4 at 0.5389 0.7674 0.3383
B ×4 at 0.3737 0.9949 0.4342
B ×4 at 0.2763 0.9029 0.3365
B ×4 at 0.1659 0.8405 0.2425
B ×4 at 0.1583 0.9856 0.6422
B ×4 at 0.0390 0.9121 0.4345
B ×4 at 0.3540 0.6108 0.5364
B ×4 at 0.5024 0.7721 0.2561
Pb ×4 at 0.7076 0.7863 0.4378
Pb ×4 at 0.2473 0.6566 0.4414
O ×4 at 0.6150 0.7699 0.2959
O ×4 at 0.4691 0.9183 0.4575
O ×4 at 0.6892 0.8485 0.5422
O ×4 at 0.3865 0.6833 0.3417
O ×4 at 0.8545 0.7629 0.6315
O ×4 at 0.9585 0.5880 0.4180
O ×4 at 0.6344 0.7860 0.2227
O ×4 at 0.1931 0.5966 0.5060
O ×4 at 0.2763 0.6105 0.5784
O ×4 at 0.2602 0.6251 0.6517
O ×4 at 0.7533 0.6607 0.5409
O ×4 at 0.5057 0.5272 0.5319
O ×4 at 0.4331 0.7223 0.5272
O ×4 at 0.4121 0.6606 0.2489
O ×4 at 0.0713 0.6275 0.3236
O ×4 at 0.5419 0.6978 0.6180
O ×4 at 0.3215 0.9714 0.5506
O ×4 at 0.2325 0.8887 0.6552
O ×4 at 0.0394 0.9238 0.2425
O ×4 at 0.1086 0.7364 0.2285
O ×4 at 0.7090 0.5052 0.3298
O ×4 at 0.8607 0.9372 0.4175
O ×4 at 0.4812 0.5001 0.6243
O ×4 at 0.0639 0.8167 0.4574
O ×4 at 0.1606 0.5505 0.2171
O ×4 at 0.6993 0.7499 0.3679
O ×4 at 0.7836 0.5756 0.6458
O ×4 at 0.1407 0.8174 0.3327
O ×4 at 0.3517 0.8582 0.2559
O ×4 at 0.1788 0.9890 0.4255
O ×4 at 0.4598 0.8784 0.3485
Volume 669.8 Å³ per formula unit, formation energy -14114 kJ/mol

---

### CuEuSF
Space group P4/nmm (No. 129), 8 atoms in the conventional cell, origin choice 2
Cell: a = 3.912 Å, c = 8.576 Å
Eu ×2 at 0.2500 0.2500 0.3269
Cu ×2 at 0.7500 0.2500 0.0000
S ×2 at 0.7500 0.7500 0.1656
F ×2 at 0.7500 0.2500 0.5000
Volume 65.6 Å³ per formula unit, formation energy -902 kJ/mol
Same arrangement of atoms: CuEuSeF

---

### Mg7Zr
Space group P-6m2 (No. 187), 8 atoms in the conventional cell
Cell: a = 6.415 Å, c = 5.038 Å
Mg ×3 at 0.8312 0.6625 0.0000
Mg ×3 at 0.4959 0.5041 0.5000
Mg ×1 at 0.0000 0.0000 0.5000
Zr ×1 at 0.3333 0.6667 0.0000
Volume 179.6 Å³ per formula unit, formation energy 45 kJ/mol
Same arrangement of atoms: Mg7La